Crystal structures (computed, from a machine-learned potential, ±1.2 kcal/mol per atom)

H9BrO4
Space group P2_1 (No. 4), 56 atoms in the conventional cell
Cell: a = 6.956 Å, b = 11.941 Å, c = 7.082 Å, β = 108.08 °
H ×2 at 0.8442 0.6835 0.9979; neighbours 1 O at 0.97 Å
H ×2 at 0.6594 0.7433 0.0221; neighbours 1 O at 0.97 Å
H ×2 at 0.3608 0.6867 0.1450; neighbours 1 O at 0.96 Å
H ×2 at 0.4262 0.8129 0.1557; neighbours 1 O at 0.98 Å
H ×2 at 0.0084 0.8214 0.7514; neighbours 1 O at 0.97 Å
H ×2 at 0.2077 0.7577 0.8563; neighbours 1 O at 0.98 Å
H ×2 at 0.1645 0.7076 0.3469; neighbours 1 O at 0.97 Å
H ×2 at 0.1645 0.7704 0.5411; neighbours 1 O at 1.00 Å
H ×2 at 0.6783 0.7562 0.7171; neighbours 1 O at 0.98 Å
H ×2 at 0.4992 0.7724 0.5233; neighbours 1 O at 0.97 Å
H ×2 at 0.8798 0.6048 0.3884; neighbours 1 O at 0.97 Å
H ×2 at 0.7280 0.6541 0.4994; neighbours 1 O at 1.01 Å
H ×2 at 0.0126 0.4694 0.8739; neighbours 1 O at 0.98 Å
H ×2 at 0.9136 0.5104 0.6452; neighbours 1 O at 1.00 Å
H ×2 at 0.9197 0.3764 0.6928; neighbours 1 O at 1.03 Å
H ×2 at 0.5355 0.4704 0.0772; neighbours 1 O at 1.03 Å
H ×2 at 0.6309 0.5071 0.3165; neighbours 1 O at 1.02 Å
H ×2 at 0.3958 0.4665 0.2246; neighbours 1 O at 0.99 Å
Br ×2 at 0.5342 0.5036 0.8013
Br ×2 at 0.0967 0.5350 0.1895
O ×2 at 0.7806 0.7563 0.9843; neighbours 2 H at 0.97 Å
O ×2 at 0.4158 0.7435 0.0798; neighbours 2 H at 0.96 Å
O ×2 at 0.0924 0.7601 0.7352; neighbours 2 H at 0.97 Å
O ×2 at 0.2012 0.7785 0.4162; neighbours 2 H at 0.97–1.00 Å
O ×2 at 0.6439 0.7606 0.5725; neighbours 2 H at 0.97 Å
O ×2 at 0.7843 0.5836 0.4566; neighbours 2 H at 0.97–1.01 Å
O ×2 at 0.9953 0.4508 0.7343; neighbours 3 H at 0.98–1.03 Å
O ×2 at 0.5348 0.4530 0.2199; neighbours 3 H at 0.99–1.03 Å
Volume 139.8 Å³ per formula unit, formation energy -324 kcal/mol

FeTaO4
Space group I4_1md (No. 109), 24 atoms in the conventional cell
Cell: a = 6.597 Å, c = 6.062 Å
Ta ×4 at 0.0000 0.5000 0.2403; neighbours 6 O at 1.92–2.03 Å
Fe ×4 at 0.5000 0.0000 0.2516; neighbours 6 O at 1.99–2.03 Å
O ×8 at 0.0000 0.1969 0.2467; neighbours 2 Ta at 2.00–2.03 Å, 1 Fe at 2.02 Å
O ×8 at 0.0000 0.1982 0.7574; neighbours 1 Ta at 1.92 Å, 2 Fe at 1.99–2.03 Å
Volume 66.0 Å³ per formula unit, formation energy -346 kcal/mol